Crystal structures of F2 (computed, ±7 meV/atom)

a) C2/m, 30.6 Å³ per formula unit, energy above the lowest 0 meV/atom
b) Cmce, 30.9 Å³ per formula unit, energy above the lowest 0 meV/atom
c) P1, 32.3 Å³ per formula unit, energy above the lowest 4 meV/atom
d) P1, 47.1 Å³ per formula unit, energy above the lowest 234 meV/atom
e) P-1, 31.6 Å³ per formula unit, energy above the lowest 3 meV/atom
f) Cmce, 30.6 Å³ per formula unit, energy above the lowest 0 meV/atom
g) C2/c, 30.9 Å³ per formula unit, energy above the lowest 0 meV/atom

* * *

Reactions of KF with fluorides of group 14 (±6 kJ/mol)

| element | reaction | reaction energy per formula unit formed (kJ/mol) |
| --- | --- | --- |
| Si | SiF4 + 2 KF ⟶ K2SiF6 | -201 |
| Ge | GeF4 + 2 KF ⟶ K2GeF6 | -246 |
| Sn | SnF4 + 2 KF ⟶ K2SnF6 | -200 |

* * *

Reactions of KF with fluorides of the pnictogens

P: reaction PF5 + KF ⟶ KPF6; energy per formula unit of product -152 kJ/mol. As: reaction AsF5 + KF ⟶ KAsF6; energy per formula unit of product -195 kJ/mol. Sb: reaction SbF5 + KF ⟶ KSbF6; energy per formula unit of product -194 kJ/mol.

* * *

Reactions of CuF2 with fluorides of the alkali metals (±4 kJ/mol)

element  reaction             energy per formula unit of product (kJ/mol)
Li       LiF + CuF2 ⟶ LiCuF3  11
Na       NaF + CuF2 ⟶ NaCuF3  -14
K        KF + CuF2 ⟶ KCuF3    -50
Rb       RbF + CuF2 ⟶ RbCuF3  -58

* * *

Reactions of NaF with fluorides of the 3d metals (±0.8 kcal/mol)

element: Mn, Fe, Co, Ni, Cu, Zn
reaction: MnF2 + NaF -> NaMnF3, FeF2 + NaF -> NaFeF3, CoF2 + NaF -> NaCoF3, NiF2 + NaF -> NaNiF3, CuF2 + NaF -> NaCuF3, ZnF2 + NaF -> NaZnF3
energy per formula unit of product (kcal/mol): -2, -2, -3, -4, -3, -3

* * *

Reactions of solids, 0 K

3 ZrF4 + PrF3 -> PrZr3F15
Formation energies (eV): ZrF4 -19.887; PrF3 -17.618; PrZr3F15 -76.965.
ΔE = 1×(-76.965) − 3×(-19.887) − 1×(-17.618) ≈ 0.31 ± 0.14 eV

3 PbF2 + 2 FeF3 -> Pb3Fe2F12
Formation energies (eV): PbF2 -6.965; FeF3 -10.328; Pb3Fe2F12 -42.001.
ΔE = 1×(-42.001) − 3×(-6.965) − 2×(-10.328) ≈ -0.45 ± 0.12 eV

SbF3 + 2 CsF -> Cs2SbF5
Formation energies (eV): SbF3 -9.673; CsF -5.755; Cs2SbF5 -22.474.
ΔE = 1×(-22.474) − 1×(-9.673) − 2×(-5.755) ≈ -1.29 ± 0.06 eV

* * *

Reactions of KF with fluorides of group 13 (±1 kcal/mol)

element,reaction,energy per formula unit of product (kcal/mol)
B,BF3 + KF → KBF4,-39
Al,AlF3 + KF → KAlF4,-13
Ga,GaF3 + KF → KGaF4,-16
Tl,TlF3 + KF → KTlF4,-14

* * *

Reactions of RbF with fluorides of group 14 (±1.5 kcal/mol)

element  reaction                energy per formula unit of product (kcal/mol)
Si       SiF4 + 2 RbF = Rb2SiF6  -54
Ge       GeF4 + 2 RbF = Rb2GeF6  -65
Sn       SnF4 + 2 RbF = Rb2SnF6  -56